Crystal structure (computed, ±0.05 eV/atom)

PrV2Al20
Space group Fd-3m (No. 227), 184 atoms in the conventional cell, origin choice 2
Cell: a = 14.476 Å
Pr ×8 at 0.8750 0.3750 0.3750; neighbours 16 Al at 3.13–3.21 Å
Al ×48 at 0.8750 0.3750 0.7371; neighbours 2 V at 2.57 Å, 10 Al at 2.70–2.83 Å
Al ×96 at 0.6743 0.8088 0.8088; neighbours 8 Al at 2.70–2.91 Å, 1 V at 2.80 Å, 1 Pr at 3.21 Å
Al ×16 at 0.0000 0.7500 0.7500; neighbours 2 Pr at 3.13 Å
V ×16 at 0.0000 0.7500 0.2500; neighbours 12 Al at 2.57–2.80 Å
Volume 379.2 Å³ per formula unit, formation energy -0.228 eV/atom